## Polymorphs of KPrEuSbO6 (calculated, machine-learned potential, ±1.5 kcal/mol)

A) P4_2, 143.1 Å³ per formula unit, relative energy 0.0 kcal/mol; a = 8.349 Å, c = 8.209 Å
   K: 10 O at 2.64–3.07 Å
   Pr: 6 O at 2.27–2.42 Å
   Eu: 8 O at 2.30–2.82 Å
   Sb: 6 O at 1.96–2.05 Å
   O: 1 Sb at 1.96–2.05 Å, 1 Pr at 2.27–2.42 Å, 1 to 2 Eu at 2.30–2.82 Å, 1 to 2 K at 2.64–3.07 Å
B) F-43m, 143.3 Å³ per formula unit, relative energy 31.1 kcal/mol; a = 8.307 Å
   K: 12 O at 2.94 Å
   Pr: 12 O at 2.94 Å
   Eu: 6 O at 2.20 Å
   Sb: 6 O at 1.95 Å
   O: 1 Sb at 1.95 Å, 1 Eu at 2.20 Å, 2 K at 2.94 Å, 2 Pr at 2.94 Å
C) F-43m, 143.2 Å³ per formula unit, relative energy 29.5 kcal/mol; a = 8.305 Å
   K: 12 O at 2.94 Å
   Pr: 6 O at 2.18 Å
   Eu: 12 O at 2.94 Å
   Sb: 6 O at 1.97 Å
   O: 1 Sb at 1.97 Å, 1 Pr at 2.18 Å, 2 Eu at 2.94 Å, 2 K at 2.94 Å

---

## Polymorphs of SrPrEuSbO6

a) F-43m, 150.4 Å³ per formula unit, energy above the lowest 21.1 kcal/mol; a = 8.443 Å
   Sr: 12 O at 2.99 Å
   Pr: 6 O at 2.26 Å
   Eu: 12 O at 2.99 Å
   Sb: 6 O at 1.96 Å
   O: 1 Sb at 1.96 Å, 1 Pr at 2.26 Å, 2 Sr at 2.99 Å, 2 Eu at 2.99 Å
b) P-1, 145.5 Å³ per formula unit, energy above the lowest 0.0 kcal/mol; a = 8.334 Å, b = 8.357 Å, c = 8.359 Å, α = 91.1 °, β = 90.3 °, γ = 90.3 °
   Sr: 8 O at 2.51–2.98 Å
   Pr: 6 O at 2.31–2.34 Å
   Eu: 8 O at 2.51–2.99 Å
   Sb: 6 O at 1.98 Å
   O: 1 Sb at 1.98 Å, 1 Pr at 2.31–2.34 Å, 0 to 2 Sr at 2.51–2.98 Å, 0 to 2 Eu at 2.51–2.99 Å

---

## Polymorphs of PrEu2NbO6

A) Fm-3m, 152.2 Å³ per formula unit, energy above the lowest 19.7 kcal/mol; a = 8.475 Å
   Pr (0.000, 0.000, 0.000): 6 O at 2.27 Å
   Eu (0.750, 0.250, 0.250): 12 O at 3.00 Å
   Nb (0.500, 0.000, 0.000): 6 O at 1.97 Å
   O (0.232, 0.500, 0.000): 1 Nb at 1.97 Å, 1 Pr at 2.27 Å, 4 Eu at 3.00 Å
B) Pn-3, 147.6 Å³ per formula unit, energy above the lowest 0.0 kcal/mol; a = 8.389 Å; origin choice 2
   Pr (0.000, 0.000, 0.000): 6 O at 2.32 Å
   Eu (0.250, 0.250, 0.250): 12 O at 2.96 Å
   Eu (0.750, 0.750, 0.250): 8 O at 2.49–3.06 Å
   Nb (0.500, 0.500, 0.500): 6 O at 1.99 Å
   O (0.964, 0.045, 0.270): 1 Nb at 1.99 Å, 1 Pr at 2.32 Å, 3 Eu at 2.49–3.06 Å

---

## Polymorphs of CuPrEuS3 (±4 kJ/mol)

1) Pnma, 126.6 Å³ per formula unit, relative energy 0.0 kJ/mol
   Pr: 7 S at 2.84–2.96 Å
   Eu: 8 S at 2.97–3.70 Å
   Cu: 4 S at 2.31–2.36 Å
   S: 2 Cu at 2.32 Å, 2 Pr at 2.92 Å, 3 Eu at 2.98–3.70 Å
   S: 1 Cu at 2.36 Å, 3 Pr at 2.84–2.96 Å, 2 Eu at 3.10 Å
   S: 1 Cu at 2.31 Å, 2 Pr at 2.88 Å, 3 Eu at 2.97–3.00 Å
2) Pnma, 126.3 Å³ per formula unit, relative energy 5.8 kJ/mol
   Pr: 7 S at 2.81–3.02 Å
   Eu: 7 S at 2.93–3.10 Å
   Cu: 4 S at 2.35 Å
   S: 1 Cu at 2.35 Å, 1 Pr at 2.83 Å, 4 Eu at 2.93–2.96 Å
   S: 1 Cu at 2.35 Å, 3 Pr at 2.81–3.02 Å, 2 Eu at 3.10 Å
   S: 2 Cu at 2.35 Å, 3 Pr at 2.90–2.97 Å, 1 Eu at 3.02 Å